Crystal structures (computed, from a machine-learned potential, ±0.03 eV per atom)

Ba4Zn3Nd4PtO15
Space group P6_3mc (No. 186), 54 atoms in the conventional cell
Cell: a = 11.657 Å, c = 6.761 Å
Ba ×6; neighbours 10 O at 2.74–3.28 Å
Ba ×2; neighbours 12 O at 2.72–3.21 Å
Nd ×2; neighbours 6 O at 2.31–2.47 Å
Nd ×6; neighbours 8 O at 2.31–2.65 Å
Zn ×6; neighbours 4 O at 1.92–2.03 Å
Pt ×2; neighbours 6 O at 2.00–2.03 Å
O ×6; neighbours 1 Zn at 1.92 Å, 2 Nd at 2.31–2.47 Å, 3 Ba at 3.08–3.28 Å
O ×12; neighbours 1 Zn at 1.93 Å, 2 Nd at 2.31–2.56 Å, 3 Ba at 2.81–3.21 Å
O ×6; neighbours 1 Pt at 2.03 Å, 1 Zn at 2.03 Å, 2 Nd at 2.53 Å, 2 Ba at 2.74–2.90 Å
O ×6; neighbours 1 Pt at 2.00 Å, 2 Nd at 2.38–2.65 Å, 3 Ba at 2.72–2.82 Å
Volume 397.8 Å³ per formula unit, formation energy −75.85 eV per formula unit

LiFe8O12
Space group P1 (No. 1), 21 atoms in the conventional cell
Cell: a = 4.940 Å, b = 5.269 Å, c = 8.193 Å, α = 81.47 °, β = 88.99 °, γ = 89.42 °
Li ×1; neighbours 4 O at 1.79–1.91 Å
Fe ×1; neighbours 5 O at 1.88–2.11 Å
Fe ×1; neighbours 6 O at 1.96–2.09 Å
Fe ×1; neighbours 6 O at 1.91–2.50 Å
Fe ×1; neighbours 5 O at 1.94–2.29 Å
Fe ×1; neighbours 5 O at 1.88–2.00 Å
Fe ×1; neighbours 6 O at 1.87–2.23 Å
Fe ×1; neighbours 6 O at 1.93–2.22 Å
Fe ×1; neighbours 5 O at 1.87–2.22 Å
O ×1; neighbours 1 Li at 1.91 Å, 3 Fe at 1.95–2.00 Å
O ×1; neighbours 3 Fe at 1.87–2.01 Å
O ×1; neighbours 4 Fe at 1.88–2.50 Å
O ×1; neighbours 4 Fe at 1.95–2.10 Å
O ×1; neighbours 4 Fe at 1.93–2.22 Å
O ×1; neighbours 4 Fe at 1.87–2.23 Å
O ×1; neighbours 1 Li at 1.79 Å, 3 Fe at 1.91–2.02 Å
O ×1; neighbours 1 Li at 1.83 Å, 3 Fe at 1.88–2.07 Å
O ×1; neighbours 1 Li at 1.86 Å, 4 Fe at 1.98–2.29 Å
O ×1; neighbours 4 Fe at 1.94–2.07 Å
O ×1; neighbours 4 Fe at 1.94–2.22 Å
O ×1; neighbours 4 Fe at 1.96–2.11 Å
Volume 210.9 Å³ per formula unit, formation energy −33.65 eV per formula unit